Crystal structure (computed, from a machine-learned potential, ±0.03 eV/atom)

### Na5TiTa3Si6O24
Space group P1 (No. 1), 117 atoms in the conventional cell
Cell: a = 8.846 Å, b = 8.863 Å, c = 21.900 Å, α = 89.39 °, β = 89.75 °, γ = 60.16 °
Na: neighbours 6 to 8 O at 2.30–3.04 Å
Ta: neighbours 6 O at 1.89–2.05 Å
Ti: neighbours 6 O at 1.81–2.09 Å
Si: neighbours 4 O at 1.59–1.65 Å
O: neighbours 1 Si at 1.59–1.65 Å, 0 to 1 Ti at 1.81–2.09 Å, 0 to 3 Na at 2.30–3.04 Å, 0 to 1 Ta at 1.89–2.05 Å
Volume 496.4 Å³ per formula unit, formation energy -2.992 eV/atom